# Crystal structures (calculated, machine-learned potential, ±3 kJ/mol per atom)

LiLaMn4O12
Space group P1 (No. 1), 18 atoms in the conventional cell
Cell: a = 4.797 Å, b = 5.044 Å, c = 9.380 Å, α = 95.87 °, β = 96.92 °, γ = 92.98 °
Li ×1 at 0.9713 0.9496 0.0465
La ×1 at 0.5326 0.5853 0.4827
Mn ×1 at 0.9791 0.4122 0.8530
Mn ×1 at 0.9840 0.5156 0.2315
Mn ×1 at 0.5019 0.0266 0.2551
Mn ×1 at 0.4522 0.0283 0.8305
O ×1 at 0.3282 0.3511 0.8318
O ×1 at 0.8154 0.5321 0.7142
O ×1 at 0.6474 0.6974 0.2440
O ×1 at 0.3157 0.3532 0.2272
O ×1 at 0.8245 0.0856 0.8550
O ×1 at 0.3319 0.8565 0.6765
O ×1 at 0.1649 0.8587 0.2317
O ×1 at 0.7810 0.1788 0.1810
O ×1 at 0.9170 0.5610 0.0107
O ×1 at 0.0187 0.5234 0.4222
O ×1 at 0.3550 0.9000 0.9699
O ×1 at 0.5774 0.0863 0.4364
Volume 223.7 Å³ per formula unit, formation energy -2944 kJ/mol

LiMnF3
Space group R-3 (No. 148), 30 atoms in the conventional cell
Cell: a = 5.245 Å, c = 13.828 Å
Li ×6 at 0.0000 0.0000 0.1442
Mn ×6 at 0.3333 0.6667 0.3111
F ×18 at 0.3086 0.0110 0.2495
Volume 54.9 Å³ per formula unit, formation energy -1461 kJ/mol